# Crystal structure (calculated, ±0.03 eV/atom)

### SbO2
Space group P1 (No. 1), 36 atoms in the conventional cell
Cell: a = 6.007 Å, b = 7.537 Å, c = 14.084 Å, α = 78.22 °, β = 85.40 °, γ = 72.08 °
Sb ×1 at 0.5557 0.4754 0.1667; neighbours 6 O at 1.95–2.06 Å
Sb ×1 at 0.5040 0.0955 0.0765; neighbours 3 O at 1.97–2.08 Å
Sb ×1 at 0.9702 0.5084 0.5075; neighbours 6 O at 1.93–2.05 Å
Sb ×1 at 0.0663 0.4625 0.1773; neighbours 6 O at 1.95–2.08 Å
Sb ×1 at 0.8467 0.2091 0.4071; neighbours 4 O at 1.93–2.38 Å
Sb ×1 at 0.1958 0.4648 0.7059; neighbours 6 O at 1.93–2.10 Å
Sb ×1 at 0.1599 0.8020 0.2903; neighbours 3 O at 1.91–2.14 Å
Sb ×1 at 0.5084 0.6888 0.7560; neighbours 4 O at 1.94–2.32 Å
Sb ×1 at 0.4815 0.5190 0.5084; neighbours 6 O at 1.92–2.04 Å
Sb ×1 at 0.4398 0.0728 0.8125; neighbours 6 O at 1.92–2.06 Å
Sb ×1 at 0.9828 0.2836 0.9649; neighbours 4 O at 1.95–2.39 Å
Sb ×1 at 0.0231 0.8005 0.9280; neighbours 3 O at 1.96–2.04 Å
O ×1 at 0.1560 0.2528 0.0934; neighbours 3 Sb at 2.08–2.10 Å
O ×1 at 0.3707 0.3089 0.2344; neighbours 2 Sb at 1.97 Å
O ×1 at 0.2637 0.6025 0.0945; neighbours 2 Sb at 1.97 Å
O ×1 at 0.6463 0.3008 0.0692; neighbours 3 Sb at 1.97–2.39 Å
O ×1 at 0.5351 0.3854 0.4020; neighbours 2 Sb at 1.92 Å
O ×1 at 0.4642 0.6758 0.2443; neighbours 2 Sb at 1.91–1.96 Å
O ×1 at 0.7822 0.3283 0.5543; neighbours 3 Sb at 1.99–2.38 Å
O ×1 at 0.8448 0.3241 0.2498; neighbours 3 Sb at 2.03–2.21 Å
O ×1 at 0.7902 0.5852 0.0958; neighbours 2 Sb at 1.95 Å
O ×1 at 0.6730 0.6863 0.4587; neighbours 2 Sb at 1.95 Å
O ×1 at 0.0555 0.3623 0.4054; neighbours 2 Sb at 1.93 Å
O ×1 at 0.9747 0.6618 0.2546; neighbours 2 Sb at 1.91–1.95 Å
O ×1 at 0.1056 0.2546 0.7895; neighbours 2 Sb at 1.96–2.06 Å
O ×1 at 0.9141 0.5998 0.6323; neighbours 2 Sb at 1.94–1.98 Å
O ×1 at 0.2735 0.3624 0.5754; neighbours 3 Sb at 2.01–2.10 Å
O ×1 at 0.3655 0.1632 0.9434; neighbours 3 Sb at 2.02–2.22 Å
O ×1 at 0.1740 0.6745 0.4411; neighbours 3 Sb at 2.04–2.14 Å
O ×1 at 0.1885 0.6382 0.7906; neighbours 2 Sb at 1.93–2.07 Å
O ×1 at 0.5089 0.3011 0.7469; neighbours 2 Sb at 1.93–1.96 Å
O ×1 at 0.3855 0.6322 0.6253; neighbours 3 Sb at 1.97–2.20 Å
O ×1 at 0.3250 0.8546 0.8766; neighbours 3 Sb at 2.00–2.32 Å
O ×1 at 0.9358 0.0330 0.9914; neighbours 2 Sb at 1.95–2.04 Å
O ×1 at 0.4409 0.9567 0.6998; neighbours 2 Sb at 1.94–1.96 Å
O ×1 at 0.7588 0.9292 0.8405; neighbours 2 Sb at 1.92–1.96 Å
Volume 49.5 Å³ per formula unit, formation energy -1.400 eV/atom